Relaxed crystal structures (computed, ±1.2 kcal/mol per atom)

### KCo2H3Se2O10
Space group P1 (No. 1), 18 atoms in the conventional cell
Cell: a = 6.231 Å, b = 6.718 Å, c = 7.451 Å, α = 115.31 °, β = 99.12 °, γ = 96.39 °
K ×1 at 0.4256 0.5083 0.0226; neighbours 8 O at 2.70–3.08 Å
Co ×1 at 0.6176 0.5302 0.5718; neighbours 5 O at 1.99–2.16 Å
Co ×1 at 0.6679 0.0830 0.5951; neighbours 5 O at 2.01–2.13 Å
H ×1 at 0.3061 0.8183 0.6713
H ×1 at 0.9066 0.3963 0.0773; neighbours 1 O at 1.01 Å
H ×1 at 0.2246 0.7886 0.5744
Se ×1 at 0.8446 0.9402 0.8811; neighbours 3 O at 1.67–1.73 Å
Se ×1 at 0.3026 0.1288 0.3498; neighbours 3 O at 1.69–1.72 Å
O ×1 at 0.8512 0.3534 0.6009; neighbours 1 O at 1.33 Å, 2 Co at 2.01 Å
O ×1 at 0.8878 0.6939 0.2230; neighbours 1 O at 1.33 Å, 1 K at 2.88 Å
O ×1 at 0.4143 0.2737 0.6079; neighbours 1 Se at 1.72 Å, 2 Co at 2.13–2.16 Å, 1 K at 2.79 Å
O ×1 at 0.4717 0.9415 0.3097; neighbours 1 Se at 1.69 Å, 1 Co at 2.03 Å, 1 K at 2.72 Å
O ×1 at 0.6398 0.7484 0.8689; neighbours 1 Se at 1.67 Å, 1 Co at 2.04 Å, 1 K at 2.70 Å
O ×1 at 0.4248 0.3306 0.2963; neighbours 1 Se at 1.70 Å, 1 Co at 1.99 Å, 1 K at 2.77 Å
O ×1 at 0.7362 0.1702 0.9051; neighbours 1 Se at 1.71 Å, 1 Co at 2.08 Å, 1 K at 3.08 Å
O ×1 at 0.8073 0.8312 0.6186; neighbours 1 Se at 1.73 Å, 2 Co at 2.04–2.08 Å
O ×1 at 0.0183 0.4797 0.7615; neighbours 1 O at 1.33 Å, 1 K at 2.88 Å
O ×1 at 0.0133 0.5399 0.1765; neighbours 1 H at 1.01 Å, 1 O at 1.33 Å, 1 K at 2.97 Å
Volume 272.7 Å³ per formula unit, formation energy -306 kcal/mol

### Ca2SiO4
Space group P2_1/c (No. 14), 28 atoms in the conventional cell
Cell: a = 5.714 Å, b = 8.199 Å, c = 9.086 Å, β = 118.44 °
Ca ×4 at 0.8526 0.9874 0.6357; neighbours 6 O at 2.29–2.49 Å
Ca ×4 at 0.4169 0.1570 0.1266; neighbours 7 O at 2.32–2.58 Å
Si ×4 at 0.2422 0.6942 0.5377; neighbours 4 O at 1.61–1.64 Å
O ×4 at 0.5163 0.1797 0.4342; neighbours 1 Si at 1.64 Å, 4 Ca at 2.33–2.58 Å
O ×4 at 0.9753 0.8065 0.4765; neighbours 1 Si at 1.64 Å, 3 Ca at 2.32–2.41 Å
O ×4 at 0.2125 0.5610 0.3970; neighbours 1 Si at 1.63 Å, 3 Ca at 2.32–2.57 Å
O ×4 at 0.3303 0.6041 0.7139; neighbours 1 Si at 1.61 Å, 3 Ca at 2.29–2.46 Å
Volume 93.6 Å³ per formula unit, formation energy -555 kcal/mol

### Cu2FeGeS4
Space group I-42m (No. 121), 16 atoms in the conventional cell
Cell: a = 5.324 Å, c = 10.451 Å
Fe ×2 at 0.0000 0.0000 0.0000; neighbours 4 S at 2.35 Å
Cu ×4 at 0.0000 0.5000 0.2500; neighbours 4 S at 2.29 Å
Ge ×2 at 0.5000 0.5000 0.0000; neighbours 4 S at 2.23 Å
S ×8 at 0.7405 0.2595 0.1250; neighbours 1 Ge at 2.23 Å, 2 Cu at 2.29 Å, 1 Fe at 2.35 Å
Volume 148.1 Å³ per formula unit, formation energy -95 kcal/mol
Same arrangement of atoms: Cu2FeSiSe4, ZnIn2SnAs4, Cu2HgSnSe4, AgZn2GaSe4

### KNaW4O12
Space group P4/mmm (No. 123), 18 atoms in the conventional cell
Cell: a = 5.423 Å, c = 7.668 Å
K ×1 at 0.5000 0.5000 0.5000; neighbours 12 O at 2.71–2.73 Å
Na ×1 at 0.0000 0.0000 0.0000; neighbours 12 O at 2.69–2.71 Å
W ×4 at 0.5000 0.0000 0.7511; neighbours 6 O at 1.91–1.93 Å
O ×8 at 0.7512 0.7512 0.7525; neighbours 2 W at 1.92 Å, 1 Na at 2.69 Å, 1 K at 2.73 Å
O ×2 at 0.5000 0.0000 0.5000; neighbours 2 W at 1.93 Å, 2 K at 2.71 Å
O ×2 at 0.5000 0.0000 0.0000; neighbours 2 W at 1.91 Å, 2 Na at 2.71 Å
Volume 225.5 Å³ per formula unit, formation energy -934 kcal/mol
Same arrangement of atoms: SrCaNi4O12, BaEuFe4O12, SrCo4NdO12, SrEuW4O12

### Sr2YSbO6
Space group P2_1/c (No. 14), 20 atoms in the conventional cell
Cell: a = 5.785 Å, b = 5.832 Å, c = 10.017 Å, β = 125.05 °
Sr ×4 at 0.7579 0.5329 0.2505; neighbours 10 O at 2.52–3.30 Å
Y ×2 at 0.5000 0.0000 0.0000; neighbours 6 O at 2.22 Å
Sb ×2 at 0.0000 0.5000 0.0000; neighbours 6 O at 1.98 Å
O ×4 at 0.6902 0.9803 0.2651; neighbours 1 Sb at 1.98 Å, 1 Y at 2.22 Å, 4 Sr at 2.52–3.30 Å
O ×4 at 0.7674 0.3000 0.0385; neighbours 1 Sb at 1.98 Å, 1 Y at 2.22 Å, 3 Sr at 2.55–2.91 Å
O ×4 at 0.8438 0.7275 0.5408; neighbours 1 Sb at 1.98 Å, 1 Y at 2.23 Å, 3 Sr at 2.54–2.89 Å
Volume 138.3 Å³ per formula unit, formation energy -705 kcal/mol

### CuH18C6Se2Cl4
Space group P2_1/c (No. 14), 124 atoms in the conventional cell
Cell: a = 11.483 Å, b = 9.204 Å, c = 15.078 Å, β = 107.71 °
Cu ×4 at 0.2554 0.8288 0.8942; neighbours 4 Cl at 2.22–2.26 Å
H ×4 at 0.8567 0.9530 0.6843; neighbours 1 C at 1.09 Å
H ×4 at 0.8638 0.7564 0.6931; neighbours 1 C at 1.09 Å
H ×4 at 0.9857 0.8648 0.7649; neighbours 1 C at 1.09 Å
H ×4 at 0.8923 0.8007 0.4396; neighbours 1 C at 1.09 Å
H ×4 at 0.7971 0.9040 0.4909; neighbours 1 C at 1.09 Å
H ×4 at 0.8155 0.7105 0.5117; neighbours 1 C at 1.09 Å
H ×4 at 0.5882 0.6836 0.3352; neighbours 1 C at 1.09 Å
H ×4 at 0.7119 0.7525 0.2979; neighbours 1 C at 1.09 Å
H ×4 at 0.6481 0.5760 0.2597; neighbours 1 C at 1.09 Å
H ×4 at 0.1021 0.6326 0.5738; neighbours 1 C at 1.09 Å
H ×4 at 0.1341 0.6634 0.6959; neighbours 1 C at 1.09 Å
H ×4 at 0.9886 0.5873 0.6305; neighbours 1 C at 1.09 Å
H ×4 at 0.6594 0.8083 0.0839; neighbours 1 C at 1.08 Å
H ×4 at 0.6193 0.6184 0.0906; neighbours 1 C at 1.09 Å
H ×4 at 0.5151 0.7416 0.0130; neighbours 1 C at 1.09 Å
H ×4 at 0.3551 0.6198 0.2027; neighbours 1 C at 1.09 Å
H ×4 at 0.4400 0.5268 0.1370; neighbours 1 C at 1.09 Å
H ×4 at 0.3245 0.6588 0.0814; neighbours 1 C at 1.09 Å
C ×4 at 0.5870 0.7301 0.0791; neighbours 3 H at 1.08 Å, 1 Se at 1.93 Å
C ×4 at 0.9149 0.8572 0.6982; neighbours 3 H at 1.09 Å, 1 Se at 1.93 Å
C ×4 at 0.8577 0.8109 0.4989; neighbours 3 H at 1.09 Å, 1 Se at 1.93 Å
C ×4 at 0.6302 0.6853 0.2795; neighbours 3 H at 1.09 Å, 1 Se at 1.93 Å
C ×4 at 0.0629 0.6596 0.6290; neighbours 3 H at 1.09 Å, 1 Se at 1.93 Å
C ×4 at 0.3937 0.6267 0.1454; neighbours 3 H at 1.09 Å, 1 Se at 1.93 Å
Se ×4 at 0.9978 0.8540 0.6045; neighbours 3 C at 1.93 Å
Se ×4 at 0.5143 0.7790 0.1748; neighbours 3 C at 1.93 Å
Cl ×4 at 0.2179 0.0025 0.7834; neighbours 1 Cu at 2.26 Å
Cl ×4 at 0.3606 0.6653 0.8375; neighbours 1 Cu at 2.26 Å
Cl ×4 at 0.3010 0.9654 0.0217; neighbours 1 Cu at 2.22 Å
Cl ×4 at 0.1193 0.6792 0.9279; neighbours 1 Cu at 2.25 Å
Volume 379.5 Å³ per formula unit, formation energy -204 kcal/mol

### K2AgSbCl6
Space group Fm-3m (No. 225), 40 atoms in the conventional cell
Cell: a = 10.498 Å
K ×8 at 0.7500 0.2500 0.2500; neighbours 12 Cl at 3.71 Å
Ag ×4 at 0.5000 0.0000 0.0000; neighbours 6 Cl at 2.64 Å
Sb ×4 at 0.0000 0.5000 0.5000; neighbours 6 Cl at 2.61 Å
Cl ×24 at 0.2483 0.0000 0.0000; neighbours 1 Sb at 2.61 Å, 1 Ag at 2.64 Å, 4 K at 3.71 Å
Volume 289.3 Å³ per formula unit, formation energy -320 kcal/mol
Same arrangement of atoms: Cs2AlAuBr6, Rb2NaIrF6, Ba2ZrSnO6, K2HgPdF6

### Hg6S4IBr3
Space group P4bm (No. 100), 28 atoms in the conventional cell
Cell: a = 13.216 Å, c = 4.153 Å
Hg ×8 at 0.1710 0.0931 0.4919; neighbours 2 S at 2.38 Å, 4 Br at 2.98–3.35 Å
Hg ×4 at 0.6374 0.1374 0.0620; neighbours 4 S at 2.62–2.87 Å, 1 I at 2.83 Å, 1 Br at 3.12 Å
S ×8 at 0.0715 0.2441 0.5224; neighbours 4 Hg at 2.38–2.87 Å
I ×2 at 0.5000 0.0000 0.7762; neighbours 2 Hg at 2.83 Å
Br ×2 at 0.0000 0.0000 0.0091; neighbours 8 Hg at 3.26–3.35 Å
Br ×4 at 0.3038 0.1962 0.0150; neighbours 5 Hg at 2.98–3.12 Å
Volume 362.7 Å³ per formula unit, formation energy -114 kcal/mol

---

Relaxed crystal structure (±0.05 eV per atom)

### NbRh3B
Space group Pm-3m (No. 221), 5 atoms in the conventional cell
Cell: a = 4.057 Å
Nb ×1 at 0.0000 0.0000 0.0000
B ×1 at 0.5000 0.5000 0.5000
Rh ×3 at 0.0000 0.5000 0.5000
Volume 66.8 Å³ per formula unit, formation energy -1.36 eV per formula unit